Relaxed crystal structures (calculated, from a machine-learned potential, ±0.05 eV/atom)

### Li3Nb4VO12
Space group P1 (No. 1), 20 atoms in the conventional cell
Cell: a = 5.125 Å, b = 5.505 Å, c = 7.483 Å, α = 84.95 °, β = 90.00 °, γ = 89.72 °
Li ×1; neighbours 6 O at 2.00–2.33 Å
Li ×1; neighbours 6 O at 1.98–2.31 Å
Li ×1; neighbours 6 O at 1.97–2.32 Å
Nb ×1; neighbours 6 O at 1.86–2.17 Å
Nb ×1; neighbours 6 O at 1.90–2.15 Å
Nb ×1; neighbours 6 O at 1.96–2.11 Å, 1 V at 2.60 Å
Nb ×1; neighbours 6 O at 1.85–2.15 Å
V ×1; neighbours 6 O at 2.08–2.10 Å, 1 Nb at 2.60 Å
O ×1; neighbours 2 Nb at 1.97–2.09 Å, 1 Li at 1.99 Å, 1 V at 2.09 Å
O ×1; neighbours 2 Nb at 1.96–1.99 Å, 2 Li at 2.02–2.26 Å
O ×1; neighbours 2 Nb at 1.86–2.15 Å, 2 Li at 2.00–2.33 Å
O ×1; neighbours 2 Nb at 2.00–2.04 Å, 1 V at 2.08 Å, 1 Li at 2.31 Å
O ×1; neighbours 2 Nb at 1.88–2.09 Å, 2 Li at 2.03–2.28 Å
O ×1; neighbours 2 Nb at 1.90–2.07 Å, 2 Li at 2.00–2.31 Å
O ×1; neighbours 2 Nb at 1.91–2.15 Å, 1 V at 2.10 Å, 1 Li at 2.32 Å
O ×1; neighbours 2 Nb at 1.92–2.16 Å, 1 V at 2.10 Å, 1 Li at 2.31 Å
O ×1; neighbours 2 Nb at 1.98–2.07 Å, 1 Li at 1.98 Å, 1 V at 2.08 Å
O ×1; neighbours 2 Nb at 1.85–2.17 Å, 2 Li at 2.02–2.25 Å
O ×1; neighbours 2 Nb at 1.96–2.11 Å, 1 Li at 1.97 Å, 1 V at 2.09 Å
O ×1; neighbours 2 Nb at 1.97–1.98 Å, 2 Li at 2.00–2.25 Å
Volume 210.3 Å³ per formula unit, formation energy -2.699 eV/atom

### NiYbH3
Space group Pm-3m (No. 221), 5 atoms in the conventional cell
Cell: a = 3.498 Å
Yb ×1; neighbours 12 H at 2.47 Å
Ni ×1; neighbours 6 H at 1.75 Å
H ×3; neighbours 2 Ni at 1.75 Å, 4 Yb at 2.47 Å
Volume 42.8 Å³ per formula unit, formation energy -0.451 eV/atom
Same arrangement of atoms: SmPuO3, PbGeO3, NiLaO3, TlMnF3

* * *

Relaxed crystal structures (±1.2 kcal/mol per atom)

### CaZn2Fe4O8
Space group Cm (No. 8), 30 atoms in the conventional cell
Cell: a = 10.662 Å, b = 5.951 Å, c = 7.278 Å, β = 132.26 °
Ca ×2 at 0.6499 0.5000 0.9617; neighbours 6 O at 2.25–2.43 Å
Zn ×4 at 0.4379 0.7408 0.4505; neighbours 5 O at 2.01–2.18 Å
Fe ×2 at 0.8695 0.0000 0.9150; neighbours 6 O at 2.11–2.37 Å, 1 Fe at 2.54 Å
Fe ×2 at 0.8292 0.5000 0.7804; neighbours 5 O at 1.88–2.16 Å, 1 Fe at 2.66 Å
Fe ×2 at 0.6293 0.0000 0.9104; neighbours 6 O at 1.93–2.30 Å, 2 Fe at 2.54–2.66 Å
Fe ×2 at 0.6198 0.0000 0.2968; neighbours 4 O at 1.86–1.95 Å
O ×2 at 0.3854 0.0000 0.5853; neighbours 2 Fe at 1.88–2.02 Å, 2 Zn at 2.10 Å
O ×2 at 0.4338 0.0000 0.2699; neighbours 1 Fe at 1.86 Å, 2 Zn at 2.01 Å, 1 Ca at 2.25 Å
O ×4 at 0.6898 0.7376 0.7472; neighbours 3 Fe at 1.94–2.30 Å, 1 Zn at 2.02 Å, 1 Ca at 2.35 Å
O ×4 at 0.0406 0.2780 0.0423; neighbours 4 Fe at 1.95–2.19 Å, 1 Ca at 2.32 Å
O ×2 at 0.3548 0.5000 0.5756; neighbours 2 Fe at 1.89–2.37 Å, 2 Zn at 2.18 Å, 1 Ca at 2.43 Å
O ×2 at 0.3685 0.5000 0.2044; neighbours 2 Fe at 1.93–2.11 Å, 2 Zn at 2.01 Å
Volume 170.9 Å³ per formula unit, formation energy -595 kcal/mol

### SrCaH5B14O26
Space group P1 (No. 1), 188 atoms in the conventional cell
Cell: a = 12.696 Å, b = 12.722 Å, c = 12.768 Å, α = 85.91 °, β = 81.13 °, γ = 78.20 °
Sr: neighbours 8 to 9 O at 2.45–2.98 Å, 0 to 2 H at 2.72–2.81 Å
Ca: neighbours 8 O at 2.24–3.13 Å, 0 to 1 H at 2.57 Å
B: neighbours 3 to 4 O at 1.28–1.61 Å
H: neighbours 0 to 1 Sr at 2.72–2.81 Å, 0 to 1 Ca at 2.57 Å, 0 to 1 O at 0.96–0.98 Å
O: neighbours 0 to 3 B at 1.28–1.61 Å, 0 to 1 Sr at 2.45–2.98 Å, 0 to 2 H at 0.96–0.98 Å, 0 to 1 Ca at 2.24–3.13 Å, 0 to 1 O at 1.46–1.49 Å
Volume 498.2 Å³ per formula unit, formation energy -2607 kcal/mol

### Sr2HoSbO6
Space group P2_1/c (No. 14), 20 atoms in the conventional cell
Cell: a = 5.786 Å, b = 5.830 Å, c = 10.017 Å, β = 125.06 °
Sr ×4 at 0.2421 0.4674 0.7495; neighbours 10 O at 2.52–3.30 Å
Ho ×2 at 0.5000 0.5000 0.5000; neighbours 6 O at 2.22 Å
Sb ×2 at 0.0000 0.0000 0.5000; neighbours 6 O at 1.98 Å
O ×4 at 0.3102 0.0196 0.7350; neighbours 1 Sb at 1.98 Å, 1 Ho at 2.22 Å, 4 Sr at 2.52–3.30 Å
O ×4 at 0.1564 0.2275 0.9591; neighbours 1 Sb at 1.98 Å, 1 Ho at 2.22 Å, 3 Sr at 2.54–2.89 Å
O ×4 at 0.7677 0.2004 0.5387; neighbours 1 Sb at 1.98 Å, 1 Ho at 2.22 Å, 3 Sr at 2.55–2.91 Å
Volume 138.3 Å³ per formula unit, formation energy -702 kcal/mol

### Sr2LaI7
Space group P2_1/c (No. 14), 40 atoms in the conventional cell
Cell: a = 8.105 Å, b = 15.817 Å, c = 12.295 Å, β = 97.43 °
Sr ×4 at 0.8214 0.5397 0.7942; neighbours 8 I at 3.28–3.77 Å
Sr ×4 at 0.8218 0.2172 0.9273; neighbours 8 I at 3.33–3.72 Å
La ×4 at 0.6849 0.8455 0.7738; neighbours 8 I at 3.17–4.08 Å
I ×4 at 0.5032 0.1699 0.7197; neighbours 1 La at 3.18 Å, 2 Sr at 3.33–3.47 Å
I ×4 at 0.5973 0.3948 0.9225; neighbours 1 La at 3.20 Å, 2 Sr at 3.34–3.43 Å
I ×4 at 0.6323 0.4120 0.6074; neighbours 2 Sr at 3.28–3.51 Å, 1 La at 3.29 Å
I ×4 at 0.7715 0.6746 0.5394; neighbours 2 La at 3.27–4.08 Å, 2 Sr at 3.34–3.77 Å
I ×4 at 0.8655 0.0170 0.8516; neighbours 1 La at 3.17 Å, 2 Sr at 3.31–3.33 Å
I ×4 at 0.9038 0.9057 0.5759; neighbours 3 Sr at 3.33–3.72 Å, 1 La at 3.33 Å
I ×4 at 0.0238 0.7290 0.8165; neighbours 1 La at 3.29 Å, 3 Sr at 3.35–3.41 Å
Volume 390.7 Å³ per formula unit, formation energy -423 kcal/mol

### Li2SO4
Space group P1 (No. 1), 14 atoms in the conventional cell
Cell: a = 4.989 Å, b = 5.161 Å, c = 6.085 Å, α = 93.56 °, β = 97.73 °, γ = 93.44 °
Li ×1 at 0.4092 0.0019 0.6738; neighbours 5 O at 1.86–2.32 Å
Li ×1 at 0.0068 0.5768 0.2800; neighbours 4 O at 1.93–2.00 Å
Li ×1 at 0.5005 0.9276 0.2140; neighbours 4 O at 1.88–2.01 Å
Li ×1 at 0.0958 0.5408 0.8035; neighbours 4 O at 1.94–2.10 Å
S ×1 at 0.9655 0.0370 0.9807; neighbours 4 O at 1.45–1.50 Å
S ×1 at 0.5290 0.4592 0.5262; neighbours 4 O at 1.46–1.49 Å
O ×1 at 0.0174 0.3184 0.0358; neighbours 1 S at 1.47 Å, 2 Li at 1.94 Å
O ×1 at 0.8699 0.9082 0.1686; neighbours 1 S at 1.48 Å, 2 Li at 1.91–2.00 Å
O ×1 at 0.7745 0.9864 0.7794; neighbours 1 S at 1.45 Å, 1 Li at 1.86 Å
O ×1 at 0.4331 0.2110 0.4027; neighbours 1 S at 1.46 Å, 2 Li at 1.88–2.04 Å
O ×1 at 0.4531 0.4492 0.7500; neighbours 1 S at 1.46 Å, 2 Li at 1.94–2.32 Å
O ×1 at 0.2231 0.9180 0.9402; neighbours 1 S at 1.50 Å, 3 Li at 2.01–2.10 Å
O ×1 at 0.8237 0.5055 0.5318; neighbours 1 S at 1.47 Å, 2 Li at 1.93–1.98 Å
O ×1 at 0.3886 0.6743 0.4168; neighbours 1 S at 1.49 Å, 3 Li at 1.96–2.22 Å
Volume 77.3 Å³ per formula unit, formation energy -341 kcal/mol

### Mg2Bi
Space group Pmmn (No. 59), 6 atoms in the conventional cell, origin choice 2
Cell: a = 3.442 Å, b = 5.040 Å, c = 8.639 Å
Mg ×2 at 0.2500 0.7500 0.7191; neighbours 5 Bi at 3.12–3.14 Å, 6 Mg at 3.25–3.44 Å
Mg ×2 at 0.7500 0.7500 0.0438; neighbours 10 Mg at 3.14–3.44 Å, 2 Bi at 3.20 Å
Bi ×2 at 0.2500 0.7500 0.3562; neighbours 7 Mg at 3.12–3.20 Å, 2 Bi at 3.44 Å
Volume 74.9 Å³ per formula unit, formation energy -7 kcal/mol

### LiTiRh2
Space group Fm-3m (No. 225), 16 atoms in the conventional cell
Cell: a = 5.958 Å
Li ×4 at 0.0000 0.0000 0.0000; neighbours 8 Rh at 2.58 Å, 6 Ti at 2.98 Å
Ti ×4 at 0.5000 0.5000 0.5000; neighbours 8 Rh at 2.58 Å, 6 Li at 2.98 Å
Rh ×8 at 0.7500 0.7500 0.7500; neighbours 4 Ti at 2.58 Å, 4 Li at 2.58 Å, 6 Rh at 2.98 Å
Volume 52.9 Å³ per formula unit, formation energy -54 kcal/mol
Same arrangement of atoms: TcPdAl2, Zr2TcIr, WRu2Al, HfZrRu2

### CaNiGe
Space group P4/nmm (No. 129), 6 atoms in the conventional cell, origin choice 2
Cell: a = 4.163 Å, c = 6.637 Å
Ca ×2 at 0.2500 0.2500 0.3234; neighbours 4 Ni at 2.99 Å, 6 Ge at 3.08–3.38 Å, 8 Ca at 3.76–4.16 Å
Ni ×2 at 0.2500 0.7500 0.0000; neighbours 4 Ge at 2.42 Å, 4 Ni at 2.94 Å, 4 Ca at 2.99 Å
Ge ×2 at 0.2500 0.2500 0.8142; neighbours 4 Ni at 2.42 Å, 6 Ca at 3.08–3.38 Å
Volume 57.5 Å³ per formula unit, formation energy -38 kcal/mol
Same arrangement of atoms: DyFeSi, PrRuSi